## Polymorphs of LiTi8O16 (calculated, machine-learned potential, ±7 meV/atom)

A) P2_1, 274.8 Å³ per formula unit, energy above the lowest 27 meV/atom
   Li: 4 O at 1.81–2.08 Å
   Ti: 6 O at 1.84–2.08 Å, 0 to 1 Ti at 2.86 Å
   O: 3 Ti at 1.84–2.08 Å, 0 to 1 Li at 1.81–2.08 Å
B) P1, 258.6 Å³ per formula unit, energy above the lowest 0 meV/atom
   Li: 5 O at 1.83–2.12 Å
   Ti: 6 O at 1.86–2.12 Å, 0 to 1 Ti at 2.90 Å
   O: 3 Ti at 1.86–2.12 Å, 0 to 1 Li at 1.83–2.12 Å
C) P-1, 260.0 Å³ per formula unit, energy above the lowest 6 meV/atom
   Li: 6 O at 1.85–2.12 Å
   Ti: 6 O at 1.86–2.11 Å
   O: 3 Ti at 1.86–2.11 Å, 0 to 1 Li at 1.85–2.12 Å